## Crystal structures (computed, ±0.05 eV per atom)

### La3Eu
Space group I4/mmm (No. 139), 8 atoms in the conventional cell
Cell: a = 5.350 Å, c = 10.744 Å
La ×4 at 0.0000 0.5000 0.2500; neighbours 8 La at 3.78 Å, 4 Eu at 3.79 Å
La ×2 at 0.5000 0.5000 0.0000; neighbours 4 Eu at 3.78 Å, 8 La at 3.79 Å
Eu ×2 at 0.5000 0.5000 0.5000; neighbours 12 La at 3.78 Å
Volume 153.8 Å³ per formula unit, formation energy 0.27 eV per formula unit

### NaLaEuWO6
Space group F-43m (No. 216), 40 atoms in the conventional cell
Cell: a = 8.478 Å
Na ×4 at 0.7500 0.7500 0.2500; neighbours 12 O at 3.00 Å
La ×4 at 0.5000 0.5000 0.5000; neighbours 6 O at 2.33 Å
Eu ×4 at 0.2500 0.7500 0.2500; neighbours 12 O at 3.00 Å
W ×4 at 0.0000 0.5000 0.5000; neighbours 6 O at 1.91 Å
O ×24 at 0.2253 0.5000 0.5000; neighbours 1 W at 1.91 Å, 1 La at 2.33 Å, 2 Na at 3.00 Å, 2 Eu at 3.00 Å
Volume 152.4 Å³ per formula unit, formation energy -27.39 eV per formula unit

### LaEu2NbO6
Space group Fm-3m (No. 225), 40 atoms in the conventional cell
Cell: a = 8.560 Å
La ×4 at 0.5000 0.0000 0.5000; neighbours 6 O at 2.31 Å
Eu ×8 at 0.7500 0.2500 0.7500; neighbours 12 O at 3.03 Å
Nb ×4 at 0.5000 0.0000 0.0000; neighbours 6 O at 1.97 Å
O ×24 at 0.2699 0.0000 0.0000; neighbours 1 Nb at 1.97 Å, 1 La at 2.31 Å, 4 Eu at 3.03 Å
Volume 156.8 Å³ per formula unit, formation energy -31.52 eV per formula unit

### LaEu2NbO6
Space group Pn-3 (No. 201), 40 atoms in the conventional cell, origin choice 2
Cell: a = 8.455 Å
La ×4 at 0.5000 0.5000 0.5000; neighbours 6 O at 2.36 Å
Eu ×2 at 0.2500 0.2500 0.2500; neighbours 12 O at 2.98 Å
Eu ×6 at 0.7500 0.7500 0.2500; neighbours 8 O at 2.48–3.10 Å
Nb ×4 at 0.0000 0.0000 0.0000; neighbours 6 O at 1.99 Å
O ×24 at 0.9617 0.0483 0.2274; neighbours 1 Nb at 1.99 Å, 1 La at 2.36 Å, 3 Eu at 2.48–3.10 Å
Volume 151.1 Å³ per formula unit, formation energy -32.60 eV per formula unit